## Crystal structure (computed, from a machine-learned potential, ±0.03 eV per atom)

Co5P2O12
Space group P2_12_12_1 (No. 19), 76 atoms in the conventional cell
Cell: a = 5.320 Å, b = 8.735 Å, c = 16.681 Å
Co ×4; neighbours 6 O at 1.80–2.09 Å
Co ×4; neighbours 6 O at 1.79–2.31 Å
Co ×4; neighbours 6 O at 1.82–2.19 Å
Co ×4; neighbours 5 O at 1.96–2.23 Å
Co ×4; neighbours 6 O at 1.76–2.36 Å
P ×4; neighbours 4 O at 1.52–1.56 Å
P ×4; neighbours 4 O at 1.50–1.55 Å
O ×4; neighbours 1 P at 1.52 Å, 2 Co at 2.00–2.25 Å
O ×4; neighbours 1 P at 1.56 Å, 3 Co at 2.09–2.31 Å
O ×4; neighbours 1 P at 1.53 Å, 2 Co at 2.04–2.23 Å
O ×4; neighbours 1 P at 1.54 Å, 2 Co at 1.98–2.07 Å
O ×4; neighbours 1 P at 1.55 Å, 3 Co at 2.07–2.15 Å
O ×4; neighbours 1 P at 1.53 Å, 2 Co at 2.05–2.36 Å
O ×4; neighbours 1 P at 1.50 Å, 1 Co at 1.93 Å
O ×4; neighbours 1 P at 1.55 Å, 2 Co at 2.01–2.04 Å
O ×4; neighbours 3 Co at 1.76–2.01 Å
O ×4; neighbours 3 Co at 1.82–2.06 Å
O ×4; neighbours 3 Co at 1.79–2.07 Å
O ×4; neighbours 3 Co at 1.80–1.96 Å
Volume 193.8 Å³ per formula unit, formation energy -30.95 eV per formula unit